Crystal structures (calculated, machine-learned potential, ±0.7 kcal/mol per atom)

### NaLi2NbF6
Space group P-1 (No. 2), 10 atoms in the conventional cell
Cell: a = 5.236 Å, b = 5.312 Å, c = 5.934 Å, α = 91.57 °, β = 115.41 °, γ = 118.60 °
Na ×1; neighbours 6 F at 2.25–2.33 Å
Li ×2; neighbours 6 F at 1.88–2.37 Å
Nb ×1; neighbours 6 F at 2.05–2.13 Å
F ×2; neighbours 2 Li at 1.92–2.37 Å, 1 Nb at 2.05 Å, 1 Na at 2.30 Å
F ×2; neighbours 2 Li at 1.88–2.08 Å, 1 Nb at 2.13 Å, 1 Na at 2.25 Å
F ×2; neighbours 2 Li at 1.94–2.23 Å, 1 Nb at 2.06 Å, 1 Na at 2.33 Å
Volume 125.1 Å³ per formula unit, formation energy -690 kcal/mol

### Na2LiNiF6
Space group P-1 (No. 2), 10 atoms in the conventional cell
Cell: a = 5.243 Å, b = 5.280 Å, c = 5.309 Å, α = 61.04 °, β = 60.57 °, γ = 89.88 °
Na ×2; neighbours 8 F at 2.26–2.91 Å
Li ×1; neighbours 6 F at 1.93–2.06 Å
Ni ×1; neighbours 6 F at 1.80–1.97 Å
F ×2; neighbours 1 Ni at 1.80 Å, 1 Li at 2.06 Å, 3 Na at 2.26–2.84 Å
F ×2; neighbours 1 Li at 1.93 Å, 1 Ni at 1.97 Å, 3 Na at 2.30–2.91 Å
F ×2; neighbours 1 Ni at 1.80 Å, 1 Li at 2.01 Å, 2 Na at 2.36 Å
Volume 106.5 Å³ per formula unit, formation energy -600 kcal/mol

### Na2LiPdF6
Space group P-1 (No. 2), 10 atoms in the conventional cell
Cell: a = 5.395 Å, b = 5.443 Å, c = 5.470 Å, α = 60.26 °, β = 60.96 °, γ = 89.69 °
Na ×2; neighbours 7 F at 2.20–2.86 Å
Li ×1; neighbours 6 F at 1.98–2.04 Å
Pd ×1; neighbours 6 F at 1.94–2.15 Å
F ×2; neighbours 1 Pd at 1.94 Å, 1 Li at 2.01 Å, 2 Na at 2.35–2.37 Å
F ×2; neighbours 1 Pd at 1.94 Å, 1 Li at 2.04 Å, 2 Na at 2.36 Å
F ×2; neighbours 1 Li at 1.98 Å, 1 Pd at 2.15 Å, 3 Na at 2.20–2.86 Å
Volume 115.9 Å³ per formula unit, formation energy -545 kcal/mol

### Na2LiRuF6
Space group P-1 (No. 2), 10 atoms in the conventional cell
Cell: a = 5.407 Å, b = 5.415 Å, c = 5.418 Å, α = 61.02 °, β = 60.85 °, γ = 61.24 °
Na ×2; neighbours 6 F at 2.24–2.79 Å
Li ×1; neighbours 6 F at 1.96–2.09 Å
Ru ×1; neighbours 6 F at 1.97–2.02 Å
F ×2; neighbours 1 Ru at 1.97 Å, 1 Li at 2.09 Å, 2 Na at 2.24–2.79 Å
F ×2; neighbours 1 Li at 1.96 Å, 1 Ru at 2.02 Å, 2 Na at 2.31 Å
F ×2; neighbours 1 Ru at 1.97 Å, 1 Li at 2.00 Å, 2 Na at 2.34 Å
Volume 114.8 Å³ per formula unit, formation energy -588 kcal/mol